Mixtures of solids and their lowest-energy products at 0 K (calculated)

3 SnF4 + 4 Cr -> 3 Sn + 4 CrF3
Formation energies (kJ/mol): SnF4 -1245.8; Cr 0.0; Sn 0.0; CrF3 -1148.1.
ΔE = 3×(0.0) + 4×(-1148.1) − 3×(-1245.8) − 4×(0.0) ≈ -855 ± 40 kJ/mol

RhI3 + CsI: no products of lower energy found

Pm2O3 + CaO: no products of lower energy found

2 SbCl3 + 3 V -> 2 Sb + 3 VCl2
Formation energies (kJ/mol): SbCl3 -391.0; V 0.0; Sb 0.0; VCl2 -464.6.
ΔE = 2×(0.0) + 3×(-464.6) − 2×(-391.0) − 3×(0.0) ≈ -612 ± 20 kJ/mol

Yb2O3 + Na: no products of lower energy found

Eu2O3 + 2 GeO2 -> Eu2Ge2O7
Formation energies (kJ/mol): Eu2O3 -1667; GeO2 -580; Eu2Ge2O7 -2924.
ΔE = 1×(-2924) − 1×(-1667) − 2×(-580) = -97 ± 18 kJ/mol


3 SnF4 + 4 Sc = 3 Sn + 4 ScF3   -2873 ± 40 kJ/mol
3 WTe2 + 4 Tm = 3 W + 2 Tm2Te3   -1430 ± 50 kJ/mol
CuF2 + MnF2: no products of lower energy found
2 H2S + Re = 2 H2 + ReS2   -67 ± 40 kJ/mol
Pm2O3 + Tb2O3: no products of lower energy found
7 NiTe + 7 Hg = NiHg4 + 3 HgTe + 2 Ni3Te2   -19 ± 80 kJ/mol
MgCl2 + Ca = Mg + CaCl2   -157 ± 8 kJ/mol
AlCl3 + GeCl4: no products of lower energy found


SnF4 + Th ⟶ Sn + ThF4
Formation energies (eV): SnF4 -12.912; Th 0.000; Sn 0.000; ThF4 -21.915.
ΔE = 1×(0.000) + 1×(-21.915) − 1×(-12.912) − 1×(0.000) ≈ -9.00 ± 0.12 eV

UCl6 + VCl5: no products of lower energy found

K2O + Y2O3 ⟶ 2 KYO2
Formation energies (eV): K2O -3.63; Y2O3 -19.94; KYO2 -12.46.
ΔE = 2×(-12.46) − 1×(-3.63) − 1×(-19.94) = -1.35 ± 0.13 eV

MgBr2 + Tl: no products of lower energy found

RuF4 + PtF4: no products of lower energy found

HgBr2 + RhBr3: no products of lower energy found

4 UTe3 + 3 Mo ⟶ Mo3Te4 + 4 UTe2
Formation energies (eV): UTe3 -3.385; Mo 0.000; Mo3Te4 -2.093; UTe2 -3.219.
ΔE = 1×(-2.093) + 4×(-3.219) − 4×(-3.385) − 3×(0.000) ≈ -1.43 ± 0.7 eV

Sc2O3 + 2 SiO2 ⟶ Sc2Si2O7
Formation energies (eV): Sc2O3 -19.925; SiO2 -9.555; Sc2Si2O7 -39.545.
ΔE = 1×(-39.545) − 1×(-19.925) − 2×(-9.555) ≈ -0.51 ± 0.18 eV


SnF2 + Fe → Sn + FeF2
Formation energies (kcal/mol): SnF2 -163; Fe 0; Sn 0; FeF2 -171.
ΔE = 1×(0) + 1×(-171) − 1×(-163) − 1×(0) = -8 ± 1.8 kcal/mol

MgO + TiO2 → MgTiO3
Formation energies (kcal/mol): MgO -144; TiO2 -227; MgTiO3 -377.
ΔE = 1×(-377) − 1×(-144) − 1×(-227) = -6 ± 1.9 kcal/mol

NbI5 + ThI4: no products of lower energy found

EuO + Ru: no products of lower energy found

RhBr3 + GaBr3: no products of lower energy found

LaBr3 + AgBr: no products of lower energy found

CaF2 + MnF2: no products of lower energy found

4 UO3 + 3 Fe → Fe3O4 + 4 UO2
Formation energies (kcal/mol): UO3 -297.0; Fe 0.0; Fe3O4 -268.8; UO2 -260.6.
ΔE = 1×(-268.8) + 4×(-260.6) − 4×(-297.0) − 3×(0.0) ≈ -123 ± 9 kcal/mol

ZnO + Mo: no products of lower energy found

10 SnF2 + 5 CuF2 → 4 Cu + 3 Sn3F8 + CuSnF6
Formation energies (kcal/mol): SnF2 -163.07; CuF2 -129.10; Cu 0.00; Sn3F8 -643.09; CuSnF6 -438.70.
ΔE = 4×(0.00) + 3×(-643.09) + 1×(-438.70) − 10×(-163.07) − 5×(-129.10) ≈ -92 ± 18 kcal/mol


Crystal structures of Sn4SF6 (±7 meV/atom)

a) Cmc2_1, 230.7 Å³ per formula unit, relative energy 14 meV/atom
   Sn: 3 to 4 F at 2.09–2.60 Å, 1 S at 2.51–3.06 Å
   S: 4 Sn at 2.51–3.06 Å
   F: 2 to 3 Sn at 2.09–2.60 Å

b) R3, 208.6 Å³ per formula unit, relative energy 0 meV/atom
   Sn: 3 to 6 F at 2.05–2.75 Å, 0 to 1 S at 2.63 Å
   S: 3 Sn at 2.63 Å
   F: 2 to 3 Sn at 2.05–2.75 Å

c) P1, 215.3 Å³ per formula unit, relative energy 32 meV/atom
   Sn: 2 to 4 F at 2.06–2.38 Å, 0 to 2 S at 2.59–3.24 Å
   S: 4 Sn at 2.59–3.24 Å
   F: 2 Sn at 2.06–2.38 Å


Crystal structures of SnF4 (±0.8 kcal/mol)

1) I4/mmm, 63.6 Å³ per formula unit, relative energy 0.0 kcal/mol
   Sn: 6 F at 1.87–2.02 Å
   F: 1 Sn at 1.87 Å
   F: 2 Sn at 2.02 Å
2) C2/c, 66.7 Å³ per formula unit, relative energy 7.8 kcal/mol
   Sn: 6 F at 1.88–2.07 Å
   F: 1 Sn at 1.88 Å
   F: 2 Sn at 2.02–2.07 Å
3) C2/c, 66.5 Å³ per formula unit, relative energy 7.8 kcal/mol
   Sn: 6 F at 1.87–2.07 Å
   F: 2 Sn at 2.02–2.07 Å
   F: 1 Sn at 1.87 Å


MSnF6 in R-3 (No. 148): M = Zn, Cd and Hg (±0.03 eV/atom)

| compound | a (Å) | c (Å) | volume per formula unit (Å³) | M–F distance (Å) | formation energy from the elements (eV/atom) |
| --- | --- | --- | --- | --- | --- |
| ZnSnF6 | 5.123 | 13.880 | 105.1 | 2.01 | -2.697 |
| CdSnF6 | 5.282 | 14.717 | 118.5 | 2.21 | -2.610 |
| HgSnF6 | 5.219 | 15.174 | 119.3 | 2.28 | -2.253 |


Mixtures of solids and their lowest-energy products at 0 K

2 SnF2 + Zr → 2 Sn + ZrF4
Formation energies (kcal/mol): SnF2 -163.1; Zr 0.0; Sn 0.0; ZrF4 -458.6.
ΔE = 2×(0.0) + 1×(-458.6) − 2×(-163.1) − 1×(0.0) ≈ -132 ± 3 kcal/mol

Ga2O3 + In: no products of lower energy found

MoO3 + Re2O7: no products of lower energy found

ScN + Gd: no products of lower energy found